Polymorphs of ScV2O2 (calculated, machine-learned potential, ±7 meV/atom)

a) P-1, 63.9 Å³ per formula unit, energy above the lowest 176 meV/atom; a = 6.189 Å, b = 6.391 Å, c = 7.586 Å, α = 90.0 °, β = 109.5 °, γ = 113.9 °
   Sc: 2 to 6 O at 2.04–2.26 Å
   V: 1 to 4 O at 1.90–2.26 Å, 4 to 6 V at 2.11–2.84 Å
   O: 1 to 3 V at 1.90–2.26 Å, 2 to 3 Sc at 2.04–2.26 Å
b) P1, 58.1 Å³ per formula unit, energy above the lowest 0 meV/atom; a = 5.308 Å, b = 6.750 Å, c = 7.426 Å, α = 115.5 °, β = 96.2 °, γ = 99.2 °
   Sc: 4 to 6 O at 2.04–2.31 Å
   V: 2 to 4 O at 1.87–2.29 Å, 3 to 6 V at 2.38–2.87 Å
   O: 1 to 4 Sc at 2.04–2.31 Å, 2 to 4 V at 1.87–2.29 Å

* * *

Polymorphs of ScVO3

a) Pnma, 50.6 Å³ per formula unit, relative energy 0 meV/atom; a = 5.439 Å, b = 7.384 Å, c = 5.040 Å
   Sc (0.072, 0.250, 0.977): 8 O at 2.06–2.66 Å
   V (0.000, 0.000, 0.500): 6 O at 1.94–2.03 Å
   O (0.065, 0.750, 0.642): 2 V at 2.01 Å, 2 Sc at 2.06–2.14 Å
   O (0.183, 0.570, 0.186): 2 V at 1.94–2.03 Å, 3 Sc at 2.09–2.66 Å
b) Pm, 63.9 Å³ per formula unit, relative energy 120 meV/atom; a = 4.019 Å, b = 3.238 Å, c = 5.227 Å, β = 110.2 °
   Sc (0.856, 0.000, 0.200): 6 O at 2.09–2.13 Å
   V (0.506, 0.500, 0.557): 5 O at 1.85–2.11 Å
   O (0.727, 0.500, 0.931): 1 V at 1.85 Å, 2 Sc at 2.09 Å
   O (0.419, 0.000, 0.330): 2 V at 1.96 Å, 2 Sc at 2.09–2.12 Å
   O (0.991, 0.500, 0.482): 2 V at 1.97–2.11 Å, 2 Sc at 2.13 Å

* * *

Polymorphs of ScVO4 (±0.9 kcal/mol)

a) I4_1/amd, 69.9 Å³ per formula unit, energy above the lowest 0.0 kcal/mol; a = 6.769 Å, c = 6.099 Å; origin choice 2
   Sc (0.500, 0.250, 0.625): 8 O at 2.12–2.35 Å
   V (0.000, 0.250, 0.375): 4 O at 1.70 Å
   O (0.000, 0.443, 0.196): 1 V at 1.70 Å, 2 Sc at 2.12–2.35 Å
b) I4_1/a, 62.0 Å³ per formula unit, energy above the lowest 2.4 kcal/mol; a = 4.843 Å, c = 10.573 Å; origin choice 2
   Sc (0.500, 0.750, 0.125): 8 O at 2.19–2.25 Å
   V (0.000, 0.250, 0.125): 8 O at 1.73–2.73 Å
   O (0.160, 0.513, 0.208): 2 V at 1.73–2.73 Å, 2 Sc at 2.19–2.25 Å

* * *

Polymorphs of ScZn3 (±0.6 kcal/mol)

A) Fm-3m, 63.7 Å³ per formula unit, energy above the lowest 1.4 kcal/mol; a = 6.340 Å
   Sc (0.500, 0.500, 0.500): 14 Zn at 2.75–3.17 Å
   Zn (0.250, 0.250, 0.750): 4 Zn at 2.75 Å, 4 Sc at 2.75 Å
   Zn (0.000, 0.500, 0.500): 8 Zn at 2.75 Å, 6 Sc at 3.17 Å
B) P6_3/mmc, 65.4 Å³ per formula unit, energy above the lowest 0.0 kcal/mol; a = 5.869 Å, c = 4.386 Å
   Sc (0.333, 0.667, 0.750): 12 Zn at 2.82–2.94 Å, 6 Sc at 4.04 Å
   Zn (0.841, 0.682, 0.750): 6 Zn at 2.73–2.80 Å, 4 Sc at 2.82–2.94 Å